## Crystal structures (computed, from a machine-learned potential, ±3 kJ/mol per atom)

GaB2P2O12
Space group Cc (No. 9), 68 atoms in the conventional cell
Cell: a = 17.416 Å, b = 7.030 Å, c = 7.134 Å, β = 111.78 °
Ga ×4 at 0.2711 0.2645 0.5403; neighbours 5 O at 1.85–1.93 Å
B ×4 at 0.0933 0.2993 0.0384; neighbours 4 O at 1.39–1.52 Å
B ×4 at 0.4050 0.7936 0.4522; neighbours 4 O at 1.42–1.49 Å
P ×4 at 0.3501 0.8805 0.7387; neighbours 4 O at 1.51–1.55 Å
P ×4 at 0.1562 0.3847 0.7648; neighbours 4 O at 1.50–1.56 Å
O ×4 at 0.3117 0.2636 0.3346; neighbours 1 P at 1.51 Å, 1 Ga at 1.85 Å
O ×4 at 0.1885 0.7566 0.1546; neighbours 1 P at 1.50 Å, 1 Ga at 1.90 Å
O ×4 at 0.2860 0.0048 0.0755; neighbours 1 P at 1.51 Å, 1 Ga at 1.91 Å
O ×4 at 0.2192 0.5028 0.4278; neighbours 1 P at 1.50 Å, 1 Ga at 1.93 Å
O ×4 at 0.0918 0.4822 0.1095; neighbours 1 B at 1.39 Å, 1 P at 1.56 Å
O ×4 at 0.4097 0.9893 0.4028; neighbours 1 B at 1.43 Å, 1 P at 1.54 Å
O ×4 at 0.1026 0.7332 0.3563; neighbours 1 B at 1.39 Å, 1 P at 1.56 Å
O ×4 at 0.4053 0.2326 0.1505; neighbours 1 B at 1.42 Å, 1 P at 1.55 Å
O ×4 at 0.0430 0.8466 0.5957; neighbours 1 O at 1.36 Å, 1 B at 1.50 Å
O ×4 at 0.4420 0.3417 0.8634; neighbours 1 B at 1.42 Å, 1 O at 1.53 Å
O ×4 at 0.1260 0.8562 0.6959; neighbours 1 O at 1.36 Å, 1 B at 1.52 Å
O ×4 at 0.3481 0.3378 0.7991; neighbours 1 B at 1.49 Å, 1 O at 1.53 Å, 1 Ga at 1.91 Å
Volume 202.8 Å³ per formula unit, formation energy −3159 kJ/mol

Ba3V2O8
Space group R-3m (No. 166), 39 atoms in the conventional cell
Cell: a = 5.744 Å, c = 21.278 Å
Ba ×6 at 0.3333 0.6667 0.8716; neighbours 10 O at 2.61–2.93 Å
Ba ×3 at 0.0000 0.0000 0.0000; neighbours 12 O at 2.75–3.32 Å
V ×6 at 0.6667 0.3333 0.9261; neighbours 4 O at 1.70–1.72 Å
O ×6 at 0.0000 0.0000 0.6726; neighbours 1 V at 1.70 Å, 4 Ba at 2.61–3.32 Å
O ×18 at 0.3419 0.1710 0.8987; neighbours 1 V at 1.72 Å, 4 Ba at 2.75–2.93 Å
Volume 202.6 Å³ per formula unit, formation energy −3887 kJ/mol
Same arrangement of atoms: Ba3Mn2O8, Sr3V2O8, Ca3P2O8, Ba3P2O8

MgNi2Ti2O6
Space group P-1 (No. 2), 11 atoms in the conventional cell
Cell: a = 5.037 Å, b = 5.047 Å, c = 5.662 Å, α = 65.17 °, β = 64.29 °, γ = 60.67 °
Mg ×1 at 0.5000 0.5000 0.5000; neighbours 6 O at 2.01–2.05 Å
Ti ×2 at 0.8590 0.8551 0.4486; neighbours 6 O at 1.96–2.20 Å, 1 Ti at 2.82 Å
Ni ×2 at 0.3314 0.3301 0.0060; neighbours 6 O at 2.05–2.16 Å
O ×2 at 0.0847 0.7345 0.7404; neighbours 2 Ti at 1.99–2.12 Å, 1 Mg at 2.02 Å, 2 Ni at 2.06–2.13 Å
O ×2 at 0.4525 0.0775 0.7285; neighbours 2 Ti at 2.03–2.10 Å, 1 Mg at 2.05 Å, 2 Ni at 2.07–2.13 Å
O ×2 at 0.7454 0.4407 0.7313; neighbours 2 Ti at 1.96–2.20 Å, 1 Mg at 2.01 Å, 2 Ni at 2.05–2.16 Å
Volume 109.0 Å³ per formula unit, formation energy −2473 kJ/mol